## ScP3O9 polymorphs (calculated, ±8 kJ/mol)

A) Cc, 169.1 Å³ per formula unit, relative energy 1.0 kJ/mol
   Sc: 6 O at 2.06–2.10 Å
   P: 4 O at 1.48–1.59 Å
   O: 1 to 2 P at 1.48–1.59 Å, 0 to 1 Sc at 2.06–2.10 Å
B) I-43d, 183.2 Å³ per formula unit, relative energy 0.0 kJ/mol
   Sc: 6 O at 2.07 Å
   P: 4 O at 1.48–1.59 Å
   O: 1 to 2 P at 1.48–1.59 Å, 0 to 1 Sc at 2.07 Å

---

## Sc3P polymorphs (±3 kJ/mol)

a) I4/mmm, 77.8 Å³ per formula unit, energy above the lowest 153.6 kJ/mol; a = 4.044 Å, c = 9.508 Å
   Sc (0.000, 0.500, 0.250): 12 Sc at 2.86–4.04 Å, 4 P at 3.12 Å
   Sc (0.500, 0.500, 0.000): 4 P at 2.86 Å, 12 Sc at 3.12–4.04 Å
   P (0.500, 0.500, 0.500): 12 Sc at 2.86–3.12 Å
b) Pnma, 81.5 Å³ per formula unit, energy above the lowest 0.0 kJ/mol; a = 6.749 Å, b = 8.399 Å, c = 5.750 Å
   Sc (0.177, 0.551, 0.851): 3 P at 2.67–2.85 Å, 11 Sc at 3.07–3.57 Å
   Sc (0.027, 0.750, 0.359): 3 P at 2.64–3.44 Å, 12 Sc at 3.12–3.60 Å
   P (0.374, 0.750, 0.571): 9 Sc at 2.64–3.44 Å

---

## ScPb3 polymorphs (±7 meV/atom)

1) P6_3/mmc, 105.5 Å³ per formula unit, energy above the lowest 18 meV/atom
   Sc: 12 Pb at 3.24–3.43 Å
   Pb: 8 Pb at 3.19–3.47 Å, 4 Sc at 3.24–3.43 Å

2) I4/mmm, 104.8 Å³ per formula unit, energy above the lowest 0 meV/atom
   Sc: 12 Pb at 3.16–3.44 Å
   Pb: 8 Pb at 3.16–3.44 Å, 4 Sc at 3.44 Å
   Pb: 4 Sc at 3.16 Å, 8 Pb at 3.44 Å